Crystal structures of Mg2La (computed, ±1.9 kJ/mol)

A) P-62m, 85.0 Å³ per formula unit, relative energy 38.3 kJ/mol; a = 6.090 Å, c = 5.294 Å
   La (0.667, 0.333, 0.500): 9 Mg at 3.41–3.52 Å, 3 La at 3.52 Å
   Mg (0.000, 0.701, 0.000): 4 Mg at 3.15–3.21 Å, 4 La at 3.41 Å
   Mg (0.000, 0.000, 0.500): 6 Mg at 3.21 Å, 6 La at 3.52 Å
B) Fd-3m, 83.6 Å³ per formula unit, relative energy 0.0 kJ/mol; a = 8.746 Å; origin choice 2
   La (0.625, 0.125, 0.625): 12 Mg at 3.63 Å, 4 La at 3.79 Å
   Mg (0.250, 0.750, 0.000): 6 Mg at 3.09 Å, 6 La at 3.63 Å
C) Cmcm, 84.0 Å³ per formula unit, relative energy 14.2 kJ/mol; a = 4.996 Å, b = 12.870 Å, c = 5.227 Å
   La (0.000, 0.596, 0.750): 12 Mg at 3.21–4.34 Å, 4 La at 3.60–5.00 Å
   Mg (0.500, 0.401, 0.750): 4 Mg at 3.10–3.33 Å, 7 La at 3.54–3.93 Å
   Mg (0.000, 0.259, 0.750): 4 Mg at 3.10–3.33 Å, 5 La at 3.21–4.34 Å
D) C2/m, 83.9 Å³ per formula unit, relative energy 29.7 kJ/mol; a = 12.230 Å, b = 3.736 Å, c = 7.726 Å, β = 108.2 °
   La (0.345, 0.000, 0.418): 9 Mg at 3.38–4.03 Å, 5 La at 3.51–3.74 Å
   Mg (0.161, 0.500, 0.063): 6 Mg at 3.09–3.24 Å, 4 La at 3.49–4.03 Å
   Mg (0.013, 0.000, 0.217): 5 Mg at 3.09–3.27 Å, 5 La at 3.38–3.86 Å

* * *

Relaxed crystal structures (±0.03 eV per atom)

La4Mn5Si4O22
Space group C2/m (No. 12), 70 atoms in the conventional cell
Cell: a = 13.992 Å, b = 5.555 Å, c = 11.667 Å, β = 114.27 °
La ×4 at 0.7628 0.0000 0.2394; neighbours 10 O at 2.46–3.12 Å
La ×4 at 0.4480 0.5000 0.7523; neighbours 10 O at 2.50–2.90 Å
Mn ×4 at 0.5000 0.2485 0.5000; neighbours 6 O at 1.85–1.92 Å, 2 Mn at 2.76–2.79 Å
Mn ×4 at 0.7321 0.0000 0.4989; neighbours 6 O at 1.92–2.47 Å
Mn ×2 at 0.5000 0.0000 0.0000; neighbours 6 O at 2.11–2.20 Å
Si ×4 at 0.3344 0.5000 0.9506; neighbours 4 O at 1.59–1.64 Å
Si ×4 at 0.5865 0.0000 0.7625; neighbours 4 O at 1.58–1.64 Å
O ×8 at 0.4269 0.2466 0.3202; neighbours 1 Si at 1.64 Å, 1 Mn at 1.92 Å, 2 La at 2.52–2.64 Å
O ×8 at 0.7102 0.7478 0.3766; neighbours 2 Mn at 1.92 Å, 2 La at 2.46–2.51 Å
O ×8 at 0.6213 0.7313 0.0980; neighbours 1 Si at 1.63 Å, 1 Mn at 2.20 Å, 2 La at 2.49–2.65 Å
O ×4 at 0.4127 0.5000 0.5114; neighbours 3 Mn at 1.90–2.47 Å, 2 La at 2.65–3.00 Å
O ×4 at 0.5836 0.0000 0.4877; neighbours 3 Mn at 1.85–2.03 Å
O ×4 at 0.5019 0.0000 0.8201; neighbours 1 Si at 1.58 Å, 1 Mn at 2.11 Å, 2 La at 2.90 Å
O ×4 at 0.2077 0.5000 0.8641; neighbours 2 Si at 1.62–1.64 Å, 2 La at 3.12 Å
O ×4 at 0.3628 0.5000 0.0975; neighbours 1 Si at 1.59 Å, 2 La at 2.50–2.57 Å
Volume 413.3 Å³ per formula unit, formation energy -105.81 eV per formula unit

---

La7SmMn8O24
Space group Pm-3m (No. 221), 40 atoms in the conventional cell
Cell: a = 7.742 Å
La ×3 at 0.5000 0.0000 0.0000; neighbours 12 O at 2.73 Å
La ×3 at 0.5000 0.0000 0.5000; neighbours 12 O at 2.74 Å
La ×1 at 0.5000 0.5000 0.5000; neighbours 12 O at 2.74 Å
Sm ×1 at 0.0000 0.0000 0.0000; neighbours 12 O at 2.72 Å
Mn ×8 at 0.2494 0.7506 0.7506; neighbours 6 O at 1.93 Å
O ×12 at 0.5000 0.7503 0.7503; neighbours 2 Mn at 1.94 Å, 4 La at 2.73 Å
O ×12 at 0.0000 0.7513 0.7513; neighbours 2 Mn at 1.93 Å, 1 Sm at 2.72 Å, 3 La at 2.74 Å
Volume 464.0 Å³ per formula unit, formation energy -117.29 eV per formula unit

---

La4SmMn5O15
Space group Cmmm (No. 65), 50 atoms in the conventional cell
Cell: a = 5.468 Å, b = 27.335 Å, c = 3.866 Å
La ×4 at 0.5000 0.4013 0.0000; neighbours 12 O at 2.70–2.77 Å
La ×4 at 0.0000 0.3001 0.0000; neighbours 12 O at 2.73–2.78 Å
Sm ×2 at 0.5000 0.0000 0.0000; neighbours 12 O at 2.68–2.73 Å
Mn ×4 at 0.0000 0.1997 0.5000; neighbours 6 O at 1.93 Å
Mn ×4 at 0.5000 0.0991 0.5000; neighbours 6 O at 1.93 Å
Mn ×2 at 0.0000 0.0000 0.5000; neighbours 6 O at 1.92 Å
O ×4 at 0.2500 0.2500 0.5000; neighbours 2 Mn at 1.94 Å, 4 La at 2.74 Å
O ×8 at 0.7492 0.1495 0.5000; neighbours 2 Mn at 1.94 Å, 4 La at 2.74 Å
O ×8 at 0.2510 0.0492 0.5000; neighbours 2 Mn at 1.92 Å, 2 Sm at 2.72 Å, 2 La at 2.73 Å
O ×4 at 0.5000 0.3000 0.0000; neighbours 2 Mn at 1.93 Å, 4 La at 2.73–2.77 Å
O ×4 at 0.5000 0.0981 0.0000; neighbours 2 Mn at 1.93 Å, 1 Sm at 2.68 Å, 3 La at 2.73–2.78 Å
O ×2 at 0.5000 0.5000 0.0000; neighbours 2 Mn at 1.93 Å, 2 La at 2.70 Å, 2 Sm at 2.73 Å
Volume 288.9 Å³ per formula unit, formation energy -73.08 eV per formula unit

---

Sr6La14Mn17Sn3O60
Space group P1 (No. 1), 100 atoms in the conventional cell
Cell: a = 5.472 Å, b = 5.500 Å, c = 45.510 Å, α = 87.33 °, β = 89.54 °, γ = 60.83 °
Sr: neighbours 12 O at 2.39–3.35 Å
La: neighbours 11 to 12 O at 2.37–3.40 Å
Mn: neighbours 6 O at 1.88–2.23 Å
Sn: neighbours 6 O at 1.98–2.10 Å
O: neighbours 1 to 2 Mn at 1.88–2.23 Å, 0 to 1 Sn at 1.98–2.10 Å, 1 to 4 La at 2.37–3.40 Å, 0 to 2 Sr at 2.39–3.35 Å
Volume 1194.4 Å³ per formula unit, formation energy -286.37 eV per formula unit

---

SrLaMnSnO6
Space group P1 (No. 1), 20 atoms in the conventional cell
Cell: a = 5.674 Å, b = 5.719 Å, c = 7.787 Å, α = 89.44 °, β = 89.66 °, γ = 86.53 °
Sr ×1 at 0.4995 0.4688 0.2490; neighbours 12 O at 2.49–3.36 Å
Sr ×1 at 0.9938 0.0256 0.7505; neighbours 12 O at 2.48–3.22 Å
La ×1 at 0.0110 0.9605 0.2513; neighbours 12 O at 2.43–3.35 Å
La ×1 at 0.5064 0.5429 0.7493; neighbours 10 O at 2.43–3.27 Å
Mn ×1 at 0.9998 0.4973 0.0007; neighbours 6 O at 1.92–2.21 Å
Mn ×1 at 0.5029 0.0024 0.4995; neighbours 6 O at 1.92–2.23 Å
Sn ×1 at 0.0019 0.4945 0.5007; neighbours 6 O at 2.02–2.08 Å
Sn ×1 at 0.4994 0.0047 0.9997; neighbours 6 O at 2.01–2.07 Å
O ×1 at 0.2178 0.1991 0.4573; neighbours 1 Mn at 1.94 Å, 1 Sn at 2.06 Å, 1 La at 2.46 Å, 2 Sr at 2.79–2.81 Å
O ×1 at 0.2865 0.7370 0.0369; neighbours 1 Sn at 2.02 Å, 1 Mn at 2.21 Å, 2 Sr at 2.51–3.18 Å, 2 La at 2.58–2.77 Å
O ×1 at 0.7841 0.7689 0.9586; neighbours 1 Mn at 1.95 Å, 1 Sn at 2.07 Å, 2 Sr at 2.52–3.30 Å, 2 La at 2.67–2.88 Å
O ×1 at 0.7216 0.2999 0.5401; neighbours 1 Sn at 2.02 Å, 1 Mn at 2.19 Å, 2 La at 2.43–3.34 Å, 2 Sr at 2.69–2.74 Å
O ×1 at 0.7742 0.7885 0.5377; neighbours 1 Mn at 1.93 Å, 1 Sn at 2.08 Å, 2 Sr at 2.53–3.36 Å, 2 La at 2.68–2.80 Å
O ×1 at 0.6990 0.2791 0.9595; neighbours 1 Sn at 2.01 Å, 1 Mn at 2.20 Å, 2 La at 2.43–3.35 Å, 2 Sr at 2.70–2.72 Å
O ×1 at 0.2016 0.2203 0.0451; neighbours 1 Mn at 1.93 Å, 1 Sn at 2.06 Å, 1 La at 2.47 Å, 2 Sr at 2.79–2.85 Å
O ×1 at 0.2692 0.7077 0.4652; neighbours 1 Sn at 2.02 Å, 1 Mn at 2.23 Å, 2 Sr at 2.49–3.22 Å, 2 La at 2.60–2.73 Å
O ×1 at 0.5831 0.0132 0.2574; neighbours 1 Mn at 1.94 Å, 1 Sn at 2.07 Å, 2 La at 2.43–3.28 Å, 2 Sr at 2.62–3.18 Å
O ×1 at 0.9331 0.5257 0.2419; neighbours 1 Mn at 1.92 Å, 1 Sn at 2.06 Å, 2 Sr at 2.50–3.21 Å, 2 La at 2.55–3.24 Å
O ×1 at 0.4318 0.9822 0.7409; neighbours 1 Mn at 1.92 Å, 1 Sn at 2.06 Å, 2 Sr at 2.48–3.21 Å, 2 La at 2.52–3.26 Å
O ×1 at 0.0831 0.4817 0.7588; neighbours 1 Mn at 1.94 Å, 1 Sn at 2.06 Å, 2 La at 2.45–3.27 Å, 2 Sr at 2.69–3.12 Å
Volume 126.1 Å³ per formula unit, formation energy -27.79 eV per formula unit

---

Sr2LaMn2O7
Space group I4mm (No. 107), 24 atoms in the conventional cell
Cell: a = 3.847 Å, c = 19.951 Å
Sr ×2 at 0.0000 0.0000 0.3195; neighbours 9 O at 2.47–2.75 Å
Sr ×2 at 0.0000 0.0000 0.4959; neighbours 12 O at 2.67–2.84 Å
La ×2 at 0.5000 0.5000 0.1829; neighbours 9 O at 2.36–2.73 Å
Mn ×2 at 0.5000 0.5000 0.4023; neighbours 6 O at 1.92–2.02 Å
Mn ×2 at 0.0000 0.0000 0.0945; neighbours 6 O at 1.87–2.02 Å
O ×2 at 0.5000 0.5000 0.3010; neighbours 1 Mn at 2.02 Å, 1 La at 2.36 Å, 4 Sr at 2.75 Å
O ×2 at 0.0000 0.0000 0.1956; neighbours 1 Mn at 2.02 Å, 1 Sr at 2.47 Å, 4 La at 2.73 Å
O ×2 at 0.0000 0.0000 0.0006; neighbours 2 Mn at 1.87–1.96 Å, 4 Sr at 2.72 Å
O ×4 at 0.0000 0.5000 0.4033; neighbours 2 Mn at 1.92 Å, 4 Sr at 2.55–2.67 Å
O ×4 at 0.5000 0.0000 0.1005; neighbours 2 Mn at 1.93 Å, 2 La at 2.53 Å, 2 Sr at 2.84 Å
Volume 147.6 Å³ per formula unit, formation energy -34.29 eV per formula unit

* * *

Crystal structures of LaMnO3 (±7 meV/atom)

a) Imma, 59.1 Å³ per formula unit, energy above the lowest 36 meV/atom; a = 7.666 Å, b = 7.938 Å, c = 7.774 Å
   La: 12 O at 2.51–3.07 Å
   Mn: 6 O at 1.91–2.06 Å
   O: 2 Mn at 1.91–2.06 Å, 4 La at 2.51–3.07 Å

b) Pnma, 60.7 Å³ per formula unit, energy above the lowest 0 meV/atom; a = 5.758 Å, b = 7.654 Å, c = 5.511 Å
   La: 10 O at 2.42–3.31 Å
   Mn: 6 O at 1.91–2.18 Å
   O: 2 Mn at 1.91–2.18 Å, 3 to 4 La at 2.42–3.31 Å

c) P1, 68.2 Å³ per formula unit, energy above the lowest 158 meV/atom; a = 5.222 Å, b = 5.460 Å, c = 9.916 Å, α = 88.9 °, β = 76.7 °, γ = 82.8 °
   La: 8 O at 2.35–3.16 Å
   Mn: 5 to 6 O at 1.87–2.28 Å, 2 Mn at 2.58–2.66 Å
   O: 1 to 2 Mn at 1.87–2.28 Å, 2 to 4 La at 2.35–3.16 Å

* * *

Crystal structures of La7Mn8O24

1) I-4m2, 454.8 Å³ per formula unit, energy above the lowest 3 meV/atom; a = 7.656 Å, c = 15.518 Å
   La: 12 O at 2.48–2.97 Å
   Mn: 6 O at 1.91–1.96 Å
   O: 2 Mn at 1.91–1.96 Å, 3 to 4 La at 2.48–2.97 Å
2) P-1, 454.8 Å³ per formula unit, energy above the lowest 0 meV/atom; a = 7.773 Å, b = 9.390 Å, c = 14.305 Å, α = 77.3 °, β = 74.4 °, γ = 65.7 °
   La: 12 O at 2.46–3.04 Å
   Mn: 6 O at 1.90–1.96 Å
   O: 2 Mn at 1.90–1.96 Å, 3 to 4 La at 2.46–3.04 Å

* * *

Crystal structures of LiLa3MnO7 (±1.9 kcal/mol)

A) P2_1/m, 146.3 Å³ per formula unit, energy above the lowest 0.0 kcal/mol
   Li: 6 O at 1.95–2.29 Å
   La: 9 to 12 O at 2.32–3.07 Å
   Mn: 6 O at 1.83–2.10 Å
   O: 0 to 1 Mn at 1.83–2.10 Å, 0 to 1 Li at 1.95–2.29 Å, 4 to 5 La at 2.32–3.07 Å

B) P2_1/c, 146.3 Å³ per formula unit, energy above the lowest 0.0 kcal/mol
   Li: 6 O at 1.95–2.29 Å
   La: 9 to 12 O at 2.32–3.07 Å
   Mn: 6 O at 1.83–2.10 Å
   O: 0 to 1 Mn at 1.83–2.10 Å, 0 to 1 Li at 1.95–2.29 Å, 4 to 5 La at 2.32–3.07 Å